Relaxed crystal structure (calculated, from a machine-learned potential, ±0.03 eV per atom)

### CaEuMnWO6
Space group F-43m (No. 216), 40 atoms in the conventional cell
Cell: a = 7.956 Å
Ca ×4 at 0.2500 0.2500 0.2500; neighbours 12 O at 2.81 Å
Eu ×4 at 0.2500 0.2500 0.7500; neighbours 12 O at 2.81 Å
Mn ×4 at 0.0000 0.5000 0.5000; neighbours 6 O at 2.08 Å
W ×4 at 0.5000 0.0000 0.0000; neighbours 6 O at 1.90 Å
O ×24 at 0.7609 0.5000 0.0000; neighbours 1 W at 1.90 Å, 1 Mn at 2.08 Å, 2 Ca at 2.81 Å, 2 Eu at 2.81 Å
Volume 125.9 Å³ per formula unit, formation energy -27.19 eV per formula unit

---

Relaxed crystal structure (±0.03 eV/atom)

CaEuMnZrO6
Space group F-43m (No. 216), 40 atoms in the conventional cell
Cell: a = 7.838 Å
Ca ×4; neighbours 12 O at 2.77 Å
Eu ×4; neighbours 12 O at 2.77 Å
Zr ×4; neighbours 6 O at 2.04 Å
Mn ×4; neighbours 6 O at 1.88 Å
O ×24; neighbours 1 Mn at 1.88 Å, 1 Zr at 2.04 Å, 2 Eu at 2.77 Å, 2 Ca at 2.77 Å
Volume 120.4 Å³ per formula unit, formation energy -3.066 eV/atom
Same arrangement of atoms: EuCrHfSnO6, SrPrDyFeO6, SrCaNiTbO6, NaBaYWO6